Crystal structures (computed, ±0.03 eV per atom)

### Li6MnSn3P6O24
Space group P1 (No. 1), 40 atoms in the conventional cell
Cell: a = 8.591 Å, b = 8.706 Å, c = 8.769 Å, α = 118.12 °, β = 119.23 °, γ = 90.05 °
Li ×1 at 0.9882 0.9535 0.9210; neighbours 4 O at 1.89–2.31 Å
Li ×1 at 0.5545 0.6430 0.8481; neighbours 4 O at 1.94–2.26 Å
Li ×1 at 0.3868 0.5612 0.1030; neighbours 4 O at 1.90–2.21 Å
Li ×1 at 0.2721 0.1776 0.0498; neighbours 4 O at 1.91–2.14 Å
Li ×1 at 0.1029 0.1681 0.4454; neighbours 4 O at 1.95–2.19 Å
Li ×1 at 0.8265 0.3288 0.9542; neighbours 4 O at 1.91–2.12 Å
Mn ×1 at 0.1915 0.4985 0.3721; neighbours 5 O at 2.09–2.24 Å
Sn ×1 at 0.8407 0.5396 0.6879; neighbours 6 O at 2.00–2.03 Å
Sn ×1 at 0.6701 0.9470 0.2888; neighbours 6 O at 1.99–2.08 Å
Sn ×1 at 0.3820 0.0532 0.7188; neighbours 5 O at 2.09–2.88 Å
P ×1 at 0.5913 0.7776 0.5170; neighbours 4 O at 1.51–1.55 Å
P ×1 at 0.2546 0.7428 0.8355; neighbours 4 O at 1.50–1.57 Å
P ×1 at 0.9709 0.7495 0.1794; neighbours 4 O at 1.50–1.57 Å
P ×1 at 0.0149 0.2328 0.7782; neighbours 4 O at 1.52–1.56 Å
P ×1 at 0.7649 0.2645 0.2186; neighbours 4 O at 1.52–1.57 Å
P ×1 at 0.4524 0.2597 0.4867; neighbours 4 O at 1.52–1.57 Å
O ×1 at 0.5454 0.1189 0.4127; neighbours 1 P at 1.52 Å, 1 Sn at 2.04 Å
O ×1 at 0.9354 0.1001 0.5425; neighbours 1 P at 1.56 Å, 1 Sn at 2.04 Å, 1 Li at 2.19 Å
O ×1 at 0.7588 0.7539 0.6784; neighbours 1 P at 1.55 Å, 1 Li at 1.96 Å, 1 Sn at 2.02 Å
O ×1 at 0.6714 0.0664 0.1421; neighbours 1 P at 1.57 Å, 1 Sn at 2.00 Å
O ×1 at 0.6497 0.7793 0.3766; neighbours 1 P at 1.55 Å, 1 Sn at 1.99 Å, 1 Li at 2.21 Å
O ×1 at 0.4138 0.6190 0.3728; neighbours 1 P at 1.52 Å, 1 Li at 2.06 Å, 1 Mn at 2.17 Å
O ×1 at 0.0903 0.5788 0.7282; neighbours 1 P at 1.53 Å, 1 Sn at 2.00 Å
O ×1 at 0.4198 0.7473 0.0282; neighbours 1 P at 1.57 Å, 2 Li at 2.08–2.26 Å, 1 Sn at 2.08 Å
O ×1 at 0.7728 0.7645 0.1337; neighbours 1 P at 1.57 Å, 1 Li at 1.95 Å, 1 Sn at 2.07 Å
O ×1 at 0.9000 0.3683 0.7850; neighbours 1 P at 1.54 Å, 1 Sn at 2.00 Å, 1 Li at 2.03 Å
O ×1 at 0.9818 0.1504 0.8822; neighbours 1 P at 1.52 Å, 3 Li at 1.89–2.13 Å
O ×1 at 0.7229 0.3934 0.3802; neighbours 1 P at 1.55 Å, 1 Sn at 2.00 Å
O ×1 at 0.3236 0.6948 0.6908; neighbours 1 P at 1.54 Å, 1 Li at 1.99 Å, 1 Mn at 2.10 Å
O ×1 at 0.9683 0.7349 0.9947; neighbours 1 P at 1.55 Å, 1 Sn at 2.03 Å, 1 Li at 2.31 Å
O ×1 at 0.9949 0.5803 0.1890; neighbours 1 P at 1.52 Å, 1 Li at 1.99 Å, 1 Mn at 2.09 Å
O ×1 at 0.2230 0.3195 0.8941; neighbours 1 P at 1.52 Å, 2 Li at 1.90–2.14 Å, 1 Sn at 2.88 Å
O ×1 at 0.6686 0.2826 0.0321; neighbours 1 P at 1.52 Å, 1 Li at 1.91 Å, 1 Sn at 2.41 Å
O ×1 at 0.9737 0.2957 0.3106; neighbours 1 P at 1.52 Å, 1 Li at 1.95 Å, 1 Mn at 2.24 Å
O ×1 at 0.5946 0.4566 0.6473; neighbours 1 P at 1.57 Å, 1 Li at 1.94 Å, 1 Sn at 2.03 Å
O ×1 at 0.3840 0.2346 0.6077; neighbours 1 P at 1.53 Å, 1 Li at 2.01 Å, 1 Sn at 2.22 Å
O ×1 at 0.2053 0.9179 0.9011; neighbours 1 P at 1.50 Å, 2 Li at 1.91–1.97 Å
O ×1 at 0.2926 0.2623 0.3051; neighbours 1 P at 1.52 Å, 1 Li at 1.91 Å, 1 Mn at 2.17 Å
O ×1 at 0.1224 0.9226 0.3707; neighbours 1 P at 1.50 Å, 1 Li at 1.95 Å, 1 Sn at 2.38 Å
O ×1 at 0.5715 0.9606 0.6388; neighbours 1 P at 1.51 Å, 1 Sn at 2.09 Å
Volume 481.5 Å³ per formula unit, formation energy -97.14 eV per formula unit

### Li4Mn3TiP4O16
Space group Pm (No. 6), 28 atoms in the conventional cell
Cell: a = 4.698 Å, b = 6.059 Å, c = 10.434 Å, β = 90.12 °
Li ×2 at 0.9991 0.2499 0.0020; neighbours 6 O at 2.07–2.19 Å
Li ×2 at 0.4991 0.7503 0.4984; neighbours 6 O at 2.07–2.20 Å
Ti ×1 at 0.9732 0.0000 0.7223; neighbours 6 O at 2.12–2.25 Å
Mn ×1 at 0.0271 0.5000 0.2798; neighbours 6 O at 2.12–2.26 Å
Mn ×1 at 0.4738 0.5000 0.7801; neighbours 6 O at 2.13–2.26 Å
Mn ×1 at 0.5278 0.0000 0.2196; neighbours 6 O at 2.12–2.25 Å
P ×1 at 0.0910 0.0000 0.4082; neighbours 4 O at 1.52–1.55 Å
P ×1 at 0.4093 0.0000 0.9103; neighbours 4 O at 1.52–1.56 Å
P ×1 at 0.5890 0.5000 0.0906; neighbours 4 O at 1.52–1.55 Å
P ×1 at 0.9120 0.5000 0.5902; neighbours 4 O at 1.52–1.55 Å
O ×1 at 0.2158 0.0000 0.5441; neighbours 1 P at 1.53 Å, 2 Li at 2.07 Å, 1 Ti at 2.18 Å
O ×2 at 0.2230 0.2017 0.3382; neighbours 1 P at 1.55 Å, 2 Mn at 2.12–2.25 Å, 1 Li at 2.13 Å
O ×1 at 0.2353 0.5000 0.5942; neighbours 1 P at 1.52 Å, 2 Li at 2.20 Å, 1 Mn at 2.24 Å
O ×1 at 0.2657 0.5000 0.0943; neighbours 1 P at 1.52 Å, 2 Li at 2.19 Å, 1 Mn at 2.24 Å
O ×2 at 0.2752 0.2009 0.8397; neighbours 1 P at 1.56 Å, 1 Mn at 2.13 Å, 1 Li at 2.16 Å, 1 Ti at 2.23 Å
O ×1 at 0.2840 0.0000 0.0461; neighbours 1 P at 1.54 Å, 2 Li at 2.07 Å, 1 Mn at 2.14 Å
O ×1 at 0.7116 0.5000 0.9541; neighbours 1 P at 1.54 Å, 2 Li at 2.09 Å, 1 Mn at 2.13 Å
O ×2 at 0.7224 0.7015 0.1601; neighbours 1 P at 1.55 Å, 2 Mn at 2.12–2.26 Å, 1 Li at 2.12 Å
O ×1 at 0.7318 0.0000 0.9086; neighbours 1 P at 1.52 Å, 2 Li at 2.19 Å, 1 Ti at 2.25 Å
O ×1 at 0.7675 0.0000 0.4051; neighbours 1 P at 1.52 Å, 2 Li at 2.20 Å, 1 Mn at 2.24 Å
O ×2 at 0.7803 0.7014 0.6607; neighbours 1 P at 1.55 Å, 1 Ti at 2.12 Å, 1 Li at 2.17 Å, 1 Mn at 2.26 Å
O ×1 at 0.7866 0.5000 0.4542; neighbours 1 P at 1.53 Å, 2 Li at 2.08 Å, 1 Mn at 2.14 Å
Volume 297.1 Å³ per formula unit, formation energy -72.78 eV per formula unit

### Li9Mn3TiP6O24
Space group P1 (No. 1), 43 atoms in the conventional cell
Cell: a = 8.392 Å, b = 8.451 Å, c = 9.080 Å, α = 91.13 °, β = 116.73 °, γ = 119.41 °
Li ×1 at 0.6093 0.6674 0.8619; neighbours 4 O at 1.92–2.07 Å
Li ×1 at 0.1786 0.9234 0.8154; neighbours 4 O at 1.89–2.44 Å
Li ×1 at 0.9785 0.1889 0.9495; neighbours 4 O at 1.97–2.16 Å
Li ×1 at 0.1674 0.7438 0.4041; neighbours 3 O at 1.81–1.92 Å
Li ×1 at 0.5857 0.4356 0.3556; neighbours 4 O at 1.95–2.08 Å
Li ×1 at 0.9830 0.3267 0.3410; neighbours 4 O at 1.94–2.04 Å
Li ×1 at 0.7609 0.2254 0.6321; neighbours 5 O at 2.02–2.47 Å
Li ×1 at 0.0559 0.7120 0.1021; neighbours 4 O at 1.91–2.08 Å
Li ×1 at 0.8114 0.0200 0.3322; neighbours 5 O at 1.89–2.32 Å
Ti ×1 at 0.3123 0.6555 0.9463; neighbours 6 O at 1.97–2.13 Å
Mn ×1 at 0.2725 0.1412 0.4220; neighbours 6 O at 2.18–2.26 Å
Mn ×1 at 0.6462 0.3202 0.0043; neighbours 5 O at 2.11–2.18 Å
Mn ×1 at 0.7099 0.8438 0.5600; neighbours 6 O at 2.08–2.29 Å
P ×1 at 0.7986 0.7336 0.2370; neighbours 4 O at 1.52–1.55 Å
P ×1 at 0.5104 0.9554 0.7492; neighbours 4 O at 1.53–1.55 Å
P ×1 at 0.8096 0.5430 0.7453; neighbours 4 O at 1.53–1.55 Å
P ×1 at 0.2308 0.4631 0.2400; neighbours 4 O at 1.50–1.55 Å
P ×1 at 0.4977 0.0483 0.2365; neighbours 4 O at 1.51–1.55 Å
P ×1 at 0.1798 0.2571 0.7158; neighbours 4 O at 1.54 Å
O ×1 at 0.7724 0.5452 0.8980; neighbours 1 P at 1.55 Å, 2 Li at 1.93–2.01 Å, 1 Mn at 2.16 Å
O ×1 at 0.6106 0.3764 0.5837; neighbours 1 P at 1.53 Å, 2 Li at 2.08–2.13 Å, 1 Mn at 2.18 Å
O ×1 at 0.1111 0.2208 0.5225; neighbours 1 P at 1.55 Å, 2 Li at 1.99–2.02 Å, 1 Mn at 2.26 Å
O ×1 at 0.3171 0.1796 0.8099; neighbours 1 P at 1.54 Å, 1 Li at 1.90 Å, 1 Mn at 2.11 Å
O ×1 at 0.0166 0.8378 0.2468; neighbours 1 P at 1.55 Å, 2 Li at 1.91 Å, 1 Mn at 2.25 Å
O ×1 at 0.7014 0.1571 0.8724; neighbours 1 P at 1.53 Å, 2 Li at 1.97–2.47 Å, 1 Mn at 2.15 Å
O ×1 at 0.8828 0.7402 0.7219; neighbours 1 P at 1.53 Å, 1 Li at 1.89 Å, 1 Mn at 2.10 Å
O ×1 at 0.3765 0.9701 0.5747; neighbours 1 P at 1.53 Å, 1 Li at 1.81 Å, 1 Mn at 2.24 Å
O ×1 at 0.7093 0.5208 0.2075; neighbours 1 P at 1.53 Å, 1 Li at 1.99 Å, 1 Mn at 2.16 Å
O ×1 at 0.3627 0.8486 0.8196; neighbours 1 P at 1.55 Å, 1 Li at 1.92 Å, 1 Ti at 2.00 Å
O ×1 at 0.5982 0.8401 0.7292; neighbours 1 P at 1.53 Å, 1 Li at 1.92 Å, 1 Mn at 2.12 Å
O ×1 at 0.9869 0.5098 0.7849; neighbours 1 P at 1.53 Å, 1 Ti at 2.04 Å, 1 Li at 2.08 Å
O ×1 at 0.1049 0.5419 0.2554; neighbours 1 P at 1.55 Å, 3 Li at 1.84–2.08 Å
O ×1 at 0.4083 0.1585 0.2595; neighbours 1 P at 1.51 Å, 1 Li at 1.95 Å, 1 Mn at 2.20 Å
O ×1 at 0.6725 0.1623 0.1919; neighbours 1 P at 1.55 Å, 2 Li at 1.94–2.13 Å, 1 Mn at 2.18 Å
O ×1 at 0.3152 0.4743 0.7996; neighbours 1 P at 1.54 Å, 1 Li at 1.96 Å, 1 Ti at 2.03 Å
O ×1 at 0.6154 0.0118 0.4048; neighbours 1 P at 1.54 Å, 2 Li at 2.00–2.11 Å, 1 Mn at 2.19 Å
O ×1 at 0.1039 0.2503 0.2246; neighbours 1 P at 1.54 Å, 2 Li at 2.04–2.16 Å, 1 Mn at 2.26 Å
O ×1 at 0.3098 0.8555 0.0900; neighbours 1 P at 1.55 Å, 2 Li at 1.92–2.44 Å, 1 Ti at 2.13 Å
O ×1 at 0.9784 0.1551 0.7293; neighbours 1 P at 1.54 Å, 2 Li at 2.01 Å, 1 Mn at 2.29 Å
O ×1 at 0.6458 0.7709 0.0909; neighbours 1 P at 1.54 Å, 2 Li at 2.07–2.32 Å, 1 Ti at 2.11 Å
O ×1 at 0.8407 0.8236 0.4078; neighbours 1 P at 1.52 Å, 1 Li at 1.89 Å, 1 Mn at 2.16 Å
O ×1 at 0.4582 0.5678 0.3932; neighbours 1 P at 1.50 Å, 1 Li at 2.00 Å, 1 Mn at 2.08 Å
O ×1 at 0.2321 0.4720 0.0717; neighbours 1 P at 1.54 Å, 1 Ti at 1.97 Å, 1 Li at 2.06 Å
Volume 476.4 Å³ per formula unit, formation energy -111.99 eV per formula unit

### LiMnTi4P6O24
Space group R3 (No. 146), 108 atoms in the conventional cell
Cell: a = 8.543 Å, c = 20.763 Å
Li ×3 at 0.3333 0.6667 0.1646; neighbours 6 O at 2.19–2.31 Å
Ti ×3 at 0.3333 0.6667 0.8099; neighbours 6 O at 1.95–2.07 Å
Ti ×3 at 0.3333 0.6667 0.0239; neighbours 6 O at 1.88–1.99 Å
Ti ×3 at 0.3333 0.6667 0.3075; neighbours 6 O at 1.89–1.95 Å
Ti ×3 at 0.3333 0.6667 0.5218; neighbours 6 O at 1.86–2.03 Å
Mn ×3 at 0.3333 0.6667 0.6688; neighbours 6 O at 2.20–2.22 Å
P ×9 at 0.6616 0.6220 0.0824; neighbours 4 O at 1.52–1.54 Å
P ×9 at 0.2950 0.2929 0.2502; neighbours 4 O at 1.50–1.54 Å
O ×9 at 0.3300 0.4770 0.9768; neighbours 1 P at 1.54 Å, 1 Ti at 1.88 Å
O ×9 at 0.8324 0.8069 0.0770; neighbours 1 P at 1.53 Å, 1 Ti at 2.07 Å, 1 Mn at 2.20 Å
O ×9 at 0.3304 0.8533 0.4767; neighbours 1 P at 1.54 Å, 1 Ti at 1.86 Å
O ×9 at 0.4952 0.6429 0.0874; neighbours 1 P at 1.52 Å, 1 Ti at 1.99 Å, 1 Li at 2.19 Å
O ×9 at 0.1995 0.1989 0.1893; neighbours 1 P at 1.50 Å, 1 Ti at 1.95 Å
O ×9 at 0.4828 0.3090 0.2557; neighbours 1 P at 1.54 Å, 1 Ti at 2.03 Å, 1 Mn at 2.22 Å
O ×9 at 0.3215 0.4837 0.2488; neighbours 1 P at 1.53 Å, 1 Ti at 1.95 Å, 1 Li at 2.31 Å
O ×9 at 0.5245 0.6777 0.3569; neighbours 1 P at 1.52 Å, 1 Ti at 1.89 Å
Volume 437.5 Å³ per formula unit, formation energy -100.69 eV per formula unit

### Li6Mn3TiP6O24
Space group P1 (No. 1), 40 atoms in the conventional cell
Cell: a = 8.266 Å, b = 8.322 Å, c = 8.834 Å, α = 64.25 °, β = 62.87 °, γ = 60.73 °
Li ×1 at 0.9883 0.9341 0.1038; neighbours 3 O at 1.87–2.00 Å
Li ×1 at 0.6606 0.2830 0.1511; neighbours 4 O at 1.94–2.04 Å
Li ×1 at 0.5412 0.5536 0.3775; neighbours 3 O at 1.93–2.00 Å
Li ×1 at 0.3534 0.7223 0.8328; neighbours 4 O at 1.90–2.15 Å
Li ×1 at 0.0802 0.3527 0.8435; neighbours 4 O at 1.92–2.03 Å
Li ×1 at 0.7249 0.0818 0.8528; neighbours 4 O at 1.89–2.06 Å
Ti ×1 at 0.1496 0.1508 0.5448; neighbours 6 O at 1.85–2.05 Å
Mn ×1 at 0.8556 0.8476 0.4488; neighbours 6 O at 1.84–2.29 Å
Mn ×1 at 0.6537 0.6716 0.0296; neighbours 6 O at 2.09–2.33 Å
Mn ×1 at 0.3493 0.3507 0.9519; neighbours 6 O at 1.88–2.20 Å
P ×1 at 0.5555 0.9589 0.2525; neighbours 4 O at 1.51–1.55 Å
P ×1 at 0.2435 0.5409 0.2512; neighbours 4 O at 1.52–1.55 Å
P ×1 at 0.9636 0.2533 0.2359; neighbours 4 O at 1.51–1.55 Å
P ×1 at 0.0434 0.7635 0.7386; neighbours 4 O at 1.52–1.56 Å
P ×1 at 0.7530 0.4455 0.7525; neighbours 4 O at 1.49–1.55 Å
P ×1 at 0.4580 0.0465 0.7404; neighbours 4 O at 1.52–1.55 Å
O ×1 at 0.4589 0.8523 0.8744; neighbours 1 P at 1.53 Å, 1 Li at 1.90 Å, 1 Mn at 2.14 Å
O ×1 at 0.8501 0.8143 0.8858; neighbours 1 P at 1.53 Å, 1 Li at 1.89 Å, 1 Mn at 2.09 Å
O ×1 at 0.7550 0.8695 0.2805; neighbours 1 P at 1.53 Å, 1 Mn at 1.92 Å, 1 Li at 2.00 Å
O ×1 at 0.7894 0.4358 0.9136; neighbours 1 P at 1.55 Å, 2 Li at 2.01–2.03 Å, 1 Mn at 2.17 Å
O ×1 at 0.5143 0.8170 0.2260; neighbours 1 P at 1.51 Å, 1 Li at 1.97 Å, 1 Mn at 2.11 Å
O ×1 at 0.3978 0.0211 0.4182; neighbours 1 P at 1.54 Å, 1 Ti at 1.85 Å
O ×1 at 0.1077 0.7400 0.2731; neighbours 1 P at 1.52 Å, 1 Li at 1.87 Å, 1 Mn at 2.00 Å
O ×1 at 0.4512 0.5008 0.2347; neighbours 1 P at 1.53 Å, 2 Li at 1.94–2.00 Å, 1 Mn at 2.33 Å
O ×1 at 0.8062 0.4501 0.2332; neighbours 1 P at 1.51 Å, 1 Li at 1.93 Å, 1 Mn at 2.27 Å
O ×1 at 0.0084 0.8179 0.5656; neighbours 1 P at 1.52 Å, 1 Mn at 1.84 Å
O ×1 at 0.1522 0.8862 0.7142; neighbours 1 P at 1.56 Å, 1 Li at 1.96 Å, 1 Ti at 2.05 Å
O ×1 at 0.7952 0.6056 0.5968; neighbours 1 P at 1.49 Å, 1 Mn at 2.03 Å
O ×1 at 0.1695 0.3907 0.4106; neighbours 1 P at 1.53 Å, 1 Ti at 1.87 Å
O ×1 at 0.8902 0.1196 0.2307; neighbours 1 P at 1.53 Å, 2 Li at 1.94–1.95 Å, 1 Mn at 2.29 Å
O ×1 at 0.0281 0.1698 0.4018; neighbours 1 P at 1.54 Å, 1 Ti at 1.86 Å
O ×1 at 0.1711 0.5528 0.7820; neighbours 1 P at 1.52 Å, 1 Li at 1.92 Å, 1 Mn at 2.16 Å
O ×1 at 0.5385 0.4721 0.7996; neighbours 1 P at 1.55 Å, 1 Mn at 1.93 Å, 1 Li at 1.94 Å
O ×1 at 0.8828 0.2458 0.7172; neighbours 1 P at 1.55 Å, 1 Li at 1.97 Å, 1 Ti at 2.02 Å
O ×1 at 0.6220 0.0247 0.5680; neighbours 1 P at 1.52 Å, 1 Mn at 1.93 Å
O ×1 at 0.4842 0.1701 0.8108; neighbours 1 P at 1.55 Å, 1 Li at 1.91 Å, 1 Mn at 1.94 Å
O ×1 at 0.2399 0.5369 0.0792; neighbours 1 P at 1.55 Å, 1 Mn at 1.92 Å, 1 Li at 2.15 Å
O ×1 at 0.2548 0.1560 0.7111; neighbours 1 P at 1.55 Å, 1 Li at 1.99 Å, 1 Ti at 2.04 Å
O ×1 at 0.1458 0.2548 0.0704; neighbours 1 P at 1.55 Å, 1 Mn at 1.88 Å, 1 Li at 2.03 Å
O ×1 at 0.5618 0.1393 0.0949; neighbours 1 P at 1.55 Å, 2 Li at 2.04–2.06 Å, 1 Mn at 2.20 Å
Volume 453.9 Å³ per formula unit, formation energy -102.72 eV per formula unit

### Li8Mn3TiP6O24
Space group P1 (No. 1), 42 atoms in the conventional cell
Cell: a = 8.354 Å, b = 8.358 Å, c = 8.975 Å, α = 116.83 °, β = 90.86 °, γ = 119.58 °
Li ×1 at 0.9223 0.1865 0.8614; neighbours 4 O at 1.87–2.14 Å
Li ×1 at 0.8116 0.7844 0.9568; neighbours 5 O at 1.97–2.40 Å
Li ×1 at 0.2781 0.9223 0.8450; neighbours 4 O at 1.86–2.16 Å
Li ×1 at 0.5549 0.3972 0.6198; neighbours 4 O at 1.94–2.34 Å
Li ×1 at 0.4663 0.6785 0.4147; neighbours 4 O at 1.94–2.18 Å
Li ×1 at 0.7557 0.1960 0.3087; neighbours 5 O at 1.92–2.38 Å
Li ×1 at 0.3018 0.3581 0.0912; neighbours 4 O at 1.90–2.03 Å
Li ×1 at 0.1029 0.8778 0.3168; neighbours 5 O at 1.95–2.38 Å
Ti ×1 at 0.3350 0.6791 0.0157; neighbours 6 O at 1.90–2.04 Å
Mn ×1 at 0.6568 0.3074 0.9479; neighbours 6 O at 2.14–2.23 Å
Mn ×1 at 0.1374 0.2900 0.4310; neighbours 6 O at 2.10–2.27 Å
Mn ×1 at 0.8622 0.7115 0.5590; neighbours 6 O at 2.13–2.30 Å
P ×1 at 0.2439 0.1890 0.7340; neighbours 4 O at 1.51–1.59 Å
P ×1 at 0.9434 0.4790 0.7285; neighbours 4 O at 1.51–1.58 Å
P ×1 at 0.5572 0.7895 0.7581; neighbours 4 O at 1.51–1.57 Å
P ×1 at 0.4371 0.1748 0.2283; neighbours 4 O at 1.52–1.57 Å
P ×1 at 0.0541 0.5083 0.2354; neighbours 4 O at 1.51–1.56 Å
P ×1 at 0.7220 0.7819 0.2425; neighbours 4 O at 1.52–1.58 Å
O ×1 at 0.2060 0.3525 0.8814; neighbours 1 P at 1.59 Å, 2 Li at 2.01–2.02 Å, 1 Ti at 2.04 Å
O ×1 at 0.8424 0.3189 0.7860; neighbours 1 P at 1.51 Å, 1 Li at 1.87 Å, 1 Mn at 2.14 Å
O ×1 at 0.4607 0.2897 0.7725; neighbours 1 P at 1.52 Å, 1 Li at 1.94 Å, 1 Mn at 2.16 Å
O ×1 at 0.1594 0.6564 0.8530; neighbours 1 P at 1.58 Å, 1 Ti at 1.93 Å, 1 Li at 1.97 Å
O ×1 at 0.5235 0.7158 0.8938; neighbours 1 P at 1.57 Å, 1 Ti at 1.91 Å, 1 Li at 2.18 Å
O ×1 at 0.8435 0.5964 0.7453; neighbours 1 P at 1.54 Å, 2 Li at 1.97–2.03 Å, 1 Mn at 2.25 Å
O ×1 at 0.1594 0.1385 0.5559; neighbours 1 P at 1.51 Å, 1 Li at 2.08 Å, 1 Mn at 2.10 Å
O ×1 at 0.9541 0.3794 0.5430; neighbours 1 P at 1.52 Å, 1 Li at 2.00 Å, 1 Mn at 2.10 Å
O ×1 at 0.5033 0.9485 0.7918; neighbours 1 P at 1.51 Å, 1 Li at 1.88 Å, 1 Mn at 2.23 Å
O ×1 at 0.7719 0.8883 0.7765; neighbours 1 P at 1.53 Å, 2 Li at 1.88–2.24 Å, 1 Mn at 2.26 Å
O ×1 at 0.4367 0.5804 0.5779; neighbours 1 P at 1.53 Å, 2 Li at 1.94–2.34 Å, 1 Mn at 2.21 Å
O ×1 at 0.1397 0.9891 0.7478; neighbours 1 P at 1.52 Å, 1 Li at 1.86 Å, 1 Mn at 2.16 Å
O ×1 at 0.8337 0.9997 0.2554; neighbours 1 P at 1.53 Å, 2 Li at 1.92–2.40 Å, 1 Mn at 2.27 Å
O ×1 at 0.6093 0.3530 0.3948; neighbours 1 P at 1.53 Å, 2 Li at 1.98–2.12 Å, 1 Mn at 2.30 Å
O ×1 at 0.2425 0.1012 0.2609; neighbours 1 P at 1.52 Å, 1 Li at 1.95 Å, 1 Mn at 2.20 Å
O ×1 at 0.4657 0.9845 0.1542; neighbours 1 P at 1.57 Å, 1 Ti at 1.90 Å, 1 Li at 2.09 Å
O ×1 at 0.0349 0.6630 0.3946; neighbours 1 P at 1.51 Å, 1 Li at 2.04 Å, 1 Mn at 2.13 Å
O ×1 at 0.7390 0.7892 0.4148; neighbours 1 P at 1.52 Å, 1 Li at 1.99 Å, 1 Mn at 2.13 Å
O ×1 at 0.1862 0.4458 0.2786; neighbours 1 P at 1.54 Å, 2 Li at 1.98–2.01 Å, 1 Mn at 2.20 Å
O ×1 at 0.4404 0.2328 0.0882; neighbours 1 P at 1.53 Å, 2 Li at 1.90–2.16 Å, 1 Mn at 2.21 Å
O ×1 at 0.8607 0.3025 0.1049; neighbours 1 P at 1.52 Å, 2 Li at 2.14–2.38 Å, 1 Mn at 2.22 Å
O ×1 at 0.4983 0.6732 0.1725; neighbours 1 P at 1.58 Å, 1 Ti at 1.98 Å, 2 Li at 2.03–2.18 Å
O ×1 at 0.1583 0.6410 0.1483; neighbours 1 P at 1.56 Å, 1 Ti at 1.90 Å, 1 Li at 2.15 Å
O ×1 at 0.7879 0.6489 0.1132; neighbours 1 P at 1.53 Å, 2 Li at 2.12–2.38 Å, 1 Mn at 2.14 Å
Volume 462.9 Å³ per formula unit, formation energy -110.61 eV per formula unit